Crystal structures (calculated, ±0.03 eV per atom)

### LiFeSi3O8
Space group P1 (No. 1), 26 atoms in the conventional cell
Cell: a = 6.975 Å, b = 7.561 Å, c = 7.692 Å, α = 118.91 °, β = 97.31 °, γ = 109.13 °
Li ×1 at 0.7837 0.7604 0.7001
Li ×1 at 0.2456 0.2472 0.3168
Fe ×1 at 0.2818 0.7417 0.5499
Fe ×1 at 0.6558 0.4673 0.2161
Si ×1 at 0.3637 0.5457 0.8040
Si ×1 at 0.2286 0.8300 0.1876
Si ×1 at 0.2106 0.1682 0.8815
Si ×1 at 0.7572 0.1513 0.7823
Si ×1 at 0.7956 0.8548 0.1427
Si ×1 at 0.6988 0.2289 0.4304
O ×1 at 0.2758 0.6941 0.9750
O ×1 at 0.1875 0.9175 0.7448
O ×1 at 0.5791 0.8910 0.6344
O ×1 at 0.6311 0.6927 0.8954
O ×1 at 0.2708 0.4996 0.5763
O ×1 at 0.1636 0.6929 0.2920
O ×1 at 0.3011 0.3077 0.7780
O ×1 at 0.8076 0.2637 0.6484
O ×1 at 0.7297 0.7523 0.2754
O ×1 at 0.9651 0.1274 0.8690
O ×1 at 0.0403 0.9025 0.1369
O ×1 at 0.7448 0.4670 0.4601
O ×1 at 0.3522 0.3104 0.1292
O ×1 at 0.4357 0.0804 0.3469
O ×1 at 0.7009 0.3066 0.9753
O ×1 at 0.7933 0.0987 0.2514
Volume 157.4 Å³ per formula unit, formation energy -36.06 eV per formula unit

### LiFeSi2O6
Space group Pbca (No. 61), 80 atoms in the conventional cell
Cell: a = 5.234 Å, b = 17.985 Å, c = 8.662 Å
Li ×8 at 0.6114 0.3749 0.5042
Fe ×8 at 0.6123 0.3749 0.1476
Si ×8 at 0.7185 0.4750 0.8382
Si ×8 at 0.4387 0.2743 0.8390
O ×8 at 0.4375 0.4472 0.7823
O ×8 at 0.7855 0.4340 0.3340
O ×8 at 0.7827 0.4380 0.0015
O ×8 at 0.4392 0.3164 0.3323
O ×8 at 0.9464 0.3082 0.4908
O ×8 at 0.1702 0.3050 0.7680
Volume 101.9 Å³ per formula unit, formation energy -27.27 eV per formula unit